# Relaxed crystal structure (computed, machine-learned potential, ±0.03 eV per atom)

AlTaO4
Space group Cmmm (No. 65), 12 atoms in the conventional cell
Cell: a = 6.355 Å, b = 6.465 Å, c = 2.985 Å
Ta ×2; neighbours 6 O at 1.96–1.98 Å
Al ×2; neighbours 6 O at 1.93 Å
O ×4; neighbours 2 Al at 1.93 Å, 1 Ta at 1.96 Å
O ×4; neighbours 1 Al at 1.93 Å, 2 Ta at 1.98 Å
Volume 61.3 Å³ per formula unit, formation energy -19.25 eV per formula unit